Relaxed crystal structure (computed, from a machine-learned potential, ±0.03 eV/atom)

K2AlSnP3O12
Space group P2_13 (No. 198), 76 atoms in the conventional cell
Cell: a = 9.767 Å
K ×4 at 0.4545 0.4545 0.4545; neighbours 12 O at 2.82–3.26 Å
K ×4 at 0.1844 0.8156 0.3156; neighbours 15 O at 2.81–3.43 Å
Al ×4 at 0.3963 0.6037 0.1037; neighbours 6 O at 1.89 Å
Sn ×4 at 0.3344 0.8344 0.6656; neighbours 6 O at 2.00 Å
P ×12 at 0.3679 0.5153 0.7951; neighbours 4 O at 1.51–1.55 Å
O ×12 at 0.2541 0.4558 0.7096; neighbours 1 P at 1.51 Å, 1 Al at 1.89 Å, 3 K at 2.91–3.26 Å
O ×12 at 0.4050 0.6612 0.7496; neighbours 1 P at 1.54 Å, 1 Sn at 2.00 Å, 1 K at 2.81 Å
O ×12 at 0.4962 0.4282 0.7632; neighbours 1 P at 1.55 Å, 1 Sn at 2.01 Å, 3 K at 3.01–3.20 Å
O ×12 at 0.3323 0.5101 0.9461; neighbours 1 P at 1.52 Å, 1 Al at 1.90 Å, 2 K at 2.82–3.43 Å
Volume 232.9 Å³ per formula unit, formation energy -2.669 eV/atom
Same arrangement of atoms: K2CrTiP3O12, K2FeZrP3O12, K2FeSnP3O12, K2AlTiP3O12